Crystal structure (computed, ±0.03 eV per atom)

### Cs2KNdCl6
Space group Fm-3m (No. 225), 40 atoms in the conventional cell
Cell: a = 11.218 Å
Cs ×8 at 0.7500 0.2500 0.2500; neighbours 12 Cl at 3.97 Å
K ×4 at 0.5000 0.5000 0.5000; neighbours 6 Cl at 2.92 Å
Nd ×4 at 0.5000 0.0000 0.5000; neighbours 6 Cl at 2.69 Å
Cl ×24 at 0.2395 0.0000 0.0000; neighbours 1 Nd at 2.69 Å, 1 K at 2.92 Å, 4 Cs at 3.97 Å
Volume 353.0 Å³ per formula unit, formation energy -24.64 eV per formula unit
Same arrangement of atoms: Rb2KMoF6, Sr2PrSbO6, Cs2LiSbCl6, PrEu2NbO6